## Relaxed crystal structure (computed, from a machine-learned potential, ±3 kJ/mol per atom)

### Al2RhC4Cl7O4
Space group P-1 (No. 2), 36 atoms in the conventional cell
Cell: a = 9.509 Å, b = 9.541 Å, c = 9.986 Å, α = 76.38 °, β = 77.62 °, γ = 65.83 °
Al ×2 at 0.8066 0.1651 0.1776
Al ×2 at 0.5675 0.7044 0.5737
Rh ×1 at 0.0000 0.5000 0.5000
Rh ×1 at 0.5000 0.0000 0.0000
C ×2 at 0.6459 0.7819 0.0183
C ×2 at 0.6505 0.0634 0.8585
C ×2 at 0.9699 0.4688 0.7041
C ×2 at 0.9918 0.2949 0.5125
Cl ×2 at 0.3664 0.2559 0.6432
Cl ×2 at 0.3084 0.8330 0.5970
Cl ×2 at 0.8896 0.9293 0.1551
Cl ×2 at 0.3630 0.6845 0.9496
Cl ×2 at 0.6579 0.8137 0.6765
Cl ×2 at 0.6179 0.4678 0.6577
Cl ×2 at 0.0177 0.7529 0.8239
O ×2 at 0.0136 0.8228 0.4765
O ×2 at 0.2647 0.8993 0.2236
O ×2 at 0.9518 0.4477 0.8210
O ×2 at 0.7283 0.6566 0.0303
Volume 398.1 Å³ per formula unit, formation energy -2175 kJ/mol


## Mixtures of solids and their lowest-energy products at 0 K

RhCl3 + CCl3: no products of lower energy found
NdN + ScN: no products of lower energy found
TmBr3 + 3 Li -> Tm + 3 LiBr   -256 ± 13 kJ/mol
CeBr3 + GaBr3: no products of lower energy found
AuCl3 + Ga -> Au + GaCl3   -401 ± 10 kJ/mol
PbBr2 + WBr6: no products of lower energy found